Relaxed crystal structure (computed, from a machine-learned potential, ±0.05 eV per atom)

CdSb
Space group Pbca (No. 61), 16 atoms in the conventional cell
Cell: a = 6.425 Å, b = 8.214 Å, c = 8.521 Å
Cd ×8 at 0.4518 0.8786 0.1338
Sb ×8 at 0.6402 0.5745 0.1045
Volume 56.2 Å³ per formula unit, formation energy -0.15 eV per formula unit

* * *

### Cd6Sb5
Space group P-1 (No. 2), 22 atoms in the conventional cell
Cell: a = 9.111 Å, b = 9.213 Å, c = 9.622 Å, α = 105.98 °, β = 108.03 °, γ = 109.77 °
Cd ×2 at 0.3851 0.9935 0.0840; neighbours 4 Sb at 2.78–2.90 Å, 2 Cd at 3.01–3.11 Å
Cd ×2 at 0.4928 0.5109 0.8324; neighbours 4 Sb at 2.86–3.11 Å, 3 Cd at 3.25–3.53 Å
Cd ×2 at 0.4922 0.8694 0.3507; neighbours 3 Sb at 2.75–3.06 Å, 3 Cd at 3.11–3.53 Å
Cd ×2 at 0.0496 0.0196 0.6736; neighbours 4 Sb at 2.83–2.99 Å, 2 Cd at 3.06–3.49 Å
Cd ×2 at 0.0860 0.5365 0.3911; neighbours 4 Sb at 2.79–3.19 Å, 2 Cd at 3.05 Å
Cd ×2 at 0.7043 0.6605 0.6218; neighbours 4 Sb at 2.80–3.40 Å, 4 Cd at 3.05–3.49 Å
Sb ×2 at 0.4451 0.7648 0.5821; neighbours 6 Cd at 2.75–3.40 Å
Sb ×2 at 0.4078 0.1861 0.8963; neighbours 6 Cd at 2.78–3.11 Å
Sb ×2 at 0.8341 0.5620 0.8733; neighbours 1 Sb at 2.83 Å, 3 Cd at 2.85–2.87 Å
Sb ×2 at 0.0609 0.9098 0.0824; neighbours 2 Cd at 2.78–2.83 Å, 2 Sb at 2.83–2.85 Å
Sb ×2 at 0.8628 0.6792 0.4058; neighbours 6 Cd at 2.79–3.19 Å
Volume 327.2 Å³ per formula unit, formation energy 0.31 eV per formula unit